Crystal structure (calculated, ±5 kJ/mol per atom)

### Cs3Rb
Space group P1 (No. 1), 8 atoms in the conventional cell
Cell: a = 8.601 Å, b = 10.565 Å, c = 10.568 Å, α = 60.06 °, β = 89.97 °, γ = 89.97 °
Cs ×1 at 0.7500 0.3372 0.8322
Cs ×1 at 0.7501 0.8318 0.8308
Cs ×1 at 0.7504 0.8301 0.3381
Cs ×1 at 0.2498 0.6615 0.1694
Cs ×1 at 0.2500 0.1695 0.1682
Cs ×1 at 0.2491 0.1690 0.6620
Rb ×1 at 0.2505 0.6680 0.6660
Rb ×1 at 0.7500 0.3330 0.3334
Volume 416.0 Å³ per formula unit, formation energy 0 kJ/mol

* * *

Crystal structure (±1.2 kcal/mol per atom)

### ReAl6
Space group Cmcm (No. 63), 28 atoms in the conventional cell
Cell: a = 7.576 Å, b = 6.588 Å, c = 9.006 Å
Al ×8 at 0.3247 0.5000 0.0000; neighbours 2 Re at 2.63 Å, 9 Al at 2.66–2.96 Å
Al ×8 at 0.5000 0.1306 0.6006; neighbours 10 Al at 2.50–2.97 Å, 1 Re at 2.53 Å
Al ×8 at 0.6801 0.2094 0.2500; neighbours 2 Re at 2.60–2.65 Å, 9 Al at 2.73–2.97 Å
Re ×4 at 0.5000 0.5449 0.2500; neighbours 10 Al at 2.53–2.65 Å
Volume 112.4 Å³ per formula unit, formation energy -33 kcal/mol